# Crystal structure (computed, ±0.03 eV per atom)

### BaTbO3
Space group R-3c (No. 167), 30 atoms in the conventional cell
Cell: a = 6.058 Å, c = 14.740 Å
Ba ×6 at 0.0000 0.0000 0.2500
Tb ×6 at 0.0000 0.0000 0.5000
O ×18 at 0.6667 0.8784 0.5833
Volume 78.1 Å³ per formula unit, formation energy -16.69 eV per formula unit
Same arrangement of atoms: BaPrO3, LiCaH3, CuLaO3, LaCrO3

---

# Crystal structures (±3 kJ/mol per atom)

Ba3Tb2WO9
Space group P-1 (No. 2), 30 atoms in the conventional cell
Cell: a = 6.015 Å, b = 8.523 Å, c = 10.417 Å, α = 113.84 °, β = 106.75 °, γ = 90.39 °
Ba ×2 at 0.6689 0.4119 0.3305; neighbours 12 O at 2.68–3.42 Å
Ba ×2 at 0.3310 0.0789 0.6700; neighbours 12 O at 2.65–3.36 Å
Ba ×2 at 0.0036 0.7488 0.9959; neighbours 12 O at 2.61–3.36 Å
Tb ×2 at 0.1718 0.1681 0.3379; neighbours 6 O at 2.13–2.35 Å
Tb ×1 at 0.5000 0.5000 0.0000; neighbours 6 O at 2.14–2.36 Å
Tb ×1 at 0.5000 0.0000 0.0000; neighbours 6 O at 2.21–2.25 Å
W ×2 at 0.1687 0.6679 0.3322; neighbours 6 O at 1.92–1.95 Å
O ×2 at 0.1320 0.9648 0.8488; neighbours 2 Tb at 2.13–2.25 Å, 4 Ba at 2.61–3.42 Å
O ×2 at 0.8572 0.6270 0.1933; neighbours 1 W at 1.94 Å, 1 Tb at 2.36 Å, 4 Ba at 2.77–3.28 Å
O ×2 at 0.5155 0.2938 0.5398; neighbours 1 W at 1.92 Å, 1 Tb at 2.34 Å, 4 Ba at 2.74–3.36 Å
O ×2 at 0.0416 0.7440 0.4950; neighbours 1 W at 1.94 Å, 1 Tb at 2.34 Å, 4 Ba at 2.87–3.19 Å
O ×2 at 0.7118 0.4131 0.8341; neighbours 1 W at 1.94 Å, 1 Tb at 2.32 Å, 4 Ba at 2.87–3.20 Å
O ×2 at 0.4019 0.1027 0.2082; neighbours 2 Tb at 2.13–2.24 Å, 4 Ba at 2.65–3.36 Å
O ×2 at 0.8645 0.5654 0.6788; neighbours 1 W at 1.95 Å, 1 Tb at 2.35 Å, 4 Ba at 2.84–3.19 Å
O ×2 at 0.5651 0.2705 0.0326; neighbours 2 Tb at 2.14–2.21 Å, 4 Ba at 2.69–3.34 Å
O ×2 at 0.2074 0.9059 0.3602; neighbours 1 W at 1.93 Å, 1 Tb at 2.34 Å, 4 Ba at 2.81–3.30 Å
Volume 231.6 Å³ per formula unit, formation energy -4730 kJ/mol

Ba2TbZrO6
Space group Fm-3m (No. 225), 40 atoms in the conventional cell
Cell: a = 8.468 Å
Ba ×8 at 0.7500 0.2500 0.7500; neighbours 12 O at 2.99 Å
Tb ×4 at 0.5000 0.5000 0.0000; neighbours 6 O at 2.14 Å
Zr ×4 at 0.0000 0.5000 0.0000; neighbours 6 O at 2.09 Å
O ×24 at 0.7532 0.5000 0.0000; neighbours 1 Zr at 2.09 Å, 1 Tb at 2.14 Å, 4 Ba at 2.99 Å
Volume 151.8 Å³ per formula unit, formation energy -3381 kJ/mol

BaTcO3
Space group P6_3/mmc (No. 194), 30 atoms in the conventional cell
Cell: a = 5.742 Å, c = 13.972 Å
Ba ×4 at 0.6667 0.3333 0.5915; neighbours 12 O at 2.82–2.93 Å
Ba ×2 at 0.0000 0.0000 0.2500; neighbours 12 O at 2.87 Å
Tc ×4 at 0.3333 0.6667 0.6603; neighbours 6 O at 2.00 Å, 1 Tc at 2.51 Å
Tc ×2 at 0.0000 0.0000 0.5000; neighbours 6 O at 2.00 Å
O ×12 at 0.8346 0.1654 0.4188; neighbours 2 Tc at 2.00 Å, 4 Ba at 2.87–2.93 Å
O ×6 at 0.5085 0.4915 0.2500; neighbours 2 Tc at 2.01 Å, 4 Ba at 2.82–2.87 Å
Volume 66.5 Å³ per formula unit, formation energy -1130 kJ/mol

Ba2Tc2O5
Space group P4/mmm (No. 123), 9 atoms in the conventional cell
Cell: a = 3.993 Å, c = 8.054 Å
Ba ×1 at 0.0000 0.0000 0.0000; neighbours 8 O at 2.75 Å
Ba ×1 at 0.0000 0.0000 0.5000; neighbours 12 O at 2.82–2.93 Å
Tc ×2 at 0.5000 0.5000 0.2394; neighbours 5 O at 2.00–2.10 Å
O ×4 at 0.5000 0.0000 0.2339; neighbours 2 Tc at 2.00 Å, 4 Ba at 2.75–2.93 Å
O ×1 at 0.5000 0.5000 0.5000; neighbours 2 Tc at 2.10 Å, 4 Ba at 2.82 Å
Volume 128.4 Å³ per formula unit, formation energy -1781 kJ/mol

BaTeO3
Space group P2_1/m (No. 11), 10 atoms in the conventional cell
Cell: a = 4.605 Å, b = 5.892 Å, c = 7.014 Å, β = 106.11 °
Ba ×2 at 0.6620 0.7500 0.3105; neighbours 9 O at 2.74–3.25 Å
Te ×2 at 0.9286 0.7500 0.8521; neighbours 3 O at 1.86 Å
O ×4 at 0.1785 0.4887 0.3270; neighbours 1 Te at 1.86 Å, 3 Ba at 2.74–2.82 Å
O ×2 at 0.6545 0.2500 0.1122; neighbours 1 Te at 1.87 Å, 3 Ba at 2.92–3.25 Å
Volume 91.4 Å³ per formula unit, formation energy -1057 kJ/mol

BaTe2O6
Space group Cmcm (No. 63), 36 atoms in the conventional cell
Cell: a = 5.556 Å, b = 12.709 Å, c = 7.312 Å
Ba ×4 at 0.0000 0.2809 0.2500; neighbours 12 O at 2.86–3.54 Å
Te ×4 at 0.5000 0.5000 0.5000; neighbours 6 O at 1.91–1.92 Å
Te ×4 at 0.0000 0.4144 0.7500; neighbours 5 O at 1.82–2.11 Å
O ×16 at 0.2634 0.3945 0.5444; neighbours 2 Te at 1.91–2.11 Å, 2 Ba at 2.98–2.99 Å
O ×4 at 0.5000 0.4533 0.2500; neighbours 2 Te at 1.92 Å, 2 Ba at 3.54 Å
O ×4 at 0.5000 0.2288 0.2500; neighbours 1 Te at 1.82 Å, 2 Ba at 2.86 Å
Volume 129.1 Å³ per formula unit, formation energy -1526 kJ/mol

Ba3Te2O9
Space group P6_3/mmc (No. 194), 28 atoms in the conventional cell
Cell: a = 5.835 Å, c = 14.216 Å
Ba ×4 at 0.6667 0.3333 0.9378; neighbours 12 O at 2.77–3.29 Å
Ba ×2 at 0.3333 0.6667 0.7500; neighbours 12 O at 2.84–2.93 Å
Te ×4 at 0.0000 0.0000 0.8510; neighbours 6 O at 1.85–2.04 Å
O ×12 at 0.1640 0.3280 0.9092; neighbours 1 Te at 1.85 Å, 4 Ba at 2.77–2.95 Å
O ×6 at 0.2859 0.1429 0.7500; neighbours 2 Te at 2.04 Å, 4 Ba at 2.93–3.29 Å
Volume 209.6 Å³ per formula unit, formation energy -3049 kJ/mol

BaTeO3
Space group Pnma (No. 62), 60 atoms in the conventional cell
Cell: a = 14.695 Å, b = 6.106 Å, c = 12.313 Å
Ba ×4 at 0.1931 0.2500 0.3567; neighbours 8 O at 2.66–3.17 Å
Ba ×4 at 0.4860 0.2500 0.3722; neighbours 9 O at 2.63–3.15 Å
Ba ×4 at 0.0058 0.2500 0.6386; neighbours 12 O at 2.86–3.64 Å
Te ×4 at 0.1614 0.2500 0.8853; neighbours 3 O at 1.84–1.86 Å
Te ×4 at 0.8130 0.2500 0.8508; neighbours 3 O at 1.85–1.87 Å
Te ×4 at 0.6389 0.7500 0.9029; neighbours 3 O at 1.86 Å
O ×4 at 0.9779 0.2500 0.3452; neighbours 1 Te at 1.86 Å, 5 Ba at 2.68–3.64 Å
O ×8 at 0.1181 0.5236 0.2105; neighbours 1 Te at 1.87 Å, 3 Ba at 2.69–2.95 Å
O ×8 at 0.3824 0.0194 0.0004; neighbours 1 Te at 1.87 Å, 3 Ba at 2.66–2.88 Å
O ×4 at 0.0408 0.2500 0.9246; neighbours 1 Te at 1.84 Å, 4 Ba at 2.63–3.56 Å
O ×4 at 0.8425 0.2500 0.9973; neighbours 1 Te at 1.85 Å, 2 Ba at 2.65–2.84 Å
O ×8 at 0.1567 0.4819 0.7871; neighbours 1 Te at 1.86 Å, 3 Ba at 2.86–3.20 Å
Volume 92.1 Å³ per formula unit, formation energy -1052 kJ/mol